## Mixtures of solids and their lowest-energy products at 0 K (calculated)

In2Se3 + 2 Pm ⟶ 2 In + Pm2Se3
Formation energies (kcal/mol): In2Se3 -76; Pm 0; In 0; Pm2Se3 -258.
ΔE = 2×(0) + 1×(-258) − 1×(-76) − 2×(0) = -182 ± 6 kcal/mol

3 TaCl5 + 8 Tl ⟶ 6 TlCl + Tl2Ta3Cl9
Formation energies (kcal/mol): TaCl5 -208.6; Tl 0.0; TlCl -48.4; Tl2Ta3Cl9 -447.0.
ΔE = 6×(-48.4) + 1×(-447.0) − 3×(-208.6) − 8×(0.0) ≈ -112 ± 12 kcal/mol

Ta3N5 + Zr3N4: no products of lower energy found

PbS + Ir2S3: no products of lower energy found

3 GeSe2 + 8 Bi ⟶ 3 Ge + 2 Bi4Se3
Formation energies (kcal/mol): GeSe2 -22.4; Bi 0.0; Ge 0.0; Bi4Se3 -38.3.
ΔE = 3×(0.0) + 2×(-38.3) − 3×(-22.4) − 8×(0.0) ≈ -9 ± 15 kcal/mol

TbI3 + TmI3: no products of lower energy found

Dy2Se3 + La2Se3: no products of lower energy found

Bi2Te3 + Nd2Te3 ⟶ 2 BiTe + 2 NdTe2
Formation energies (kcal/mol): Bi2Te3 -19.9; Nd2Te3 -198.7; BiTe -7.2; NdTe2 -103.3.
ΔE = 2×(-7.2) + 2×(-103.3) − 1×(-19.9) − 1×(-198.7) ≈ -2 ± 7 kcal/mol

HfF4 + HgF2: no products of lower energy found

BN + Ta3N5: no products of lower energy found

---

AlBr3 + PBr5: no products of lower energy found
PrBr3 + Bi: no products of lower energy found
TcF4 + ScF3: no products of lower energy found

---

2 TlBr3 + 3 Be ⟶ 2 Tl + 3 BeBr2   -157 ± 5 kcal/mol
CaF2 + Mn: no products of lower energy found
3 CF4 + 4 Sc ⟶ 3 C + 4 ScF3   -889 ± 9 kcal/mol

---

OsTe2 + Ho2Te3: no products of lower energy found

ErCl3 + 3 Li -> Er + 3 LiCl
Formation energies (kJ/mol): ErCl3 -970; Li 0; Er 0; LiCl -410.
ΔE = 1×(0) + 3×(-410) − 1×(-970) − 3×(0) = -260 ± 13 kJ/mol